# Crystal structures (calculated, machine-learned potential, ±0.03 eV/atom)

### CaEu2O3
Space group C2/c (No. 15), 24 atoms in the conventional cell
Cell: a = 6.134 Å, b = 10.627 Å, c = 6.115 Å, β = 109.38 °
Ca ×4 at 0.0000 0.0814 0.2500; neighbours 6 O at 2.43–2.52 Å
Eu ×4 at 0.5000 0.2510 0.2500; neighbours 6 O at 2.50–2.58 Å
Eu ×4 at 0.0000 0.4166 0.2500; neighbours 6 O at 2.50–2.57 Å
O ×8 at 0.7633 0.0791 0.4990; neighbours 2 Ca at 2.43 Å, 4 Eu at 2.50–2.58 Å
O ×4 at 0.7500 0.2500 0.0000; neighbours 4 Eu at 2.50 Å, 2 Ca at 2.52 Å
Volume 94.0 Å³ per formula unit, formation energy -3.124 eV/atom

---

### Ca18Eu2P12S3O48
Space group P-1 (No. 2), 83 atoms in the conventional cell
Cell: a = 6.756 Å, b = 9.522 Å, c = 16.414 Å, α = 89.89 °, β = 90.00 °, γ = 89.97 °
Eu ×2 at 0.7484 0.2669 0.9986; neighbours 6 O at 2.37–2.85 Å, 2 S at 2.78 Å
Ca ×2 at 0.2468 0.8926 0.6243; neighbours 7 O at 2.29–3.00 Å, 1 S at 2.85 Å
Ca ×2 at 0.4883 0.5001 0.6628; neighbours 9 O at 2.38–2.66 Å
Ca ×2 at 0.9822 0.5101 0.6723; neighbours 7 O at 2.31–2.59 Å
Ca ×2 at 0.2455 0.3834 0.8728; neighbours 6 O at 2.38–2.97 Å, 2 S at 2.89–2.93 Å
Ca ×2 at 0.2482 0.3722 0.1255; neighbours 6 O at 2.36–2.83 Å, 2 S at 2.92 Å
Ca ×2 at 0.2487 0.2546 0.4951; neighbours 7 O at 2.28–3.03 Å, 1 S at 2.96 Å
Ca ×2 at 0.7458 0.1362 0.6179; neighbours 7 O at 2.31–2.89 Å, 1 S at 2.86 Å
Ca ×2 at 0.0093 0.0060 0.8371; neighbours 8 O at 2.33–2.67 Å
Ca ×2 at 0.5038 0.9978 0.8283; neighbours 9 O at 2.36–2.68 Å
P ×2 at 0.2474 0.6752 0.7912; neighbours 4 O at 1.53 Å
P ×2 at 0.2485 0.6128 0.5111; neighbours 4 O at 1.53–1.54 Å
P ×2 at 0.7482 0.2768 0.8099; neighbours 4 O at 1.52–1.55 Å
P ×2 at 0.2472 0.2141 0.6847; neighbours 4 O at 1.53 Å
P ×2 at 0.2557 0.1680 0.3023; neighbours 4 O at 1.53–1.55 Å
P ×2 at 0.2513 0.1022 0.0167; neighbours 4 O at 1.52–1.55 Å
S ×1 at 0.5000 0.5000 0.0000; neighbours 2 Eu at 2.78 Å, 4 Ca at 2.93 Å
S ×1 at 0.5000 0.0000 0.5000; neighbours 6 Ca at 2.85–2.96 Å
S ×1 at 0.0000 0.5000 0.0000; neighbours 2 Eu at 2.80 Å, 4 Ca at 2.89–2.92 Å
O ×2 at 0.4537 0.6531 0.5423; neighbours 1 P at 1.53 Å, 3 Ca at 2.28–3.00 Å
O ×2 at 0.1040 0.7345 0.5291; neighbours 1 P at 1.54 Å, 3 Ca at 2.38–2.89 Å
O ×2 at 0.7396 0.6815 0.6642; neighbours 1 P at 1.54 Å, 3 Ca at 2.32–2.69 Å
O ×2 at 0.2311 0.6862 0.6978; neighbours 1 P at 1.54 Å, 3 Ca at 2.31–2.55 Å
O ×2 at 0.0686 0.5881 0.8190; neighbours 1 P at 1.53 Å, 3 Ca at 2.36–2.59 Å
O ×2 at 0.4354 0.5900 0.8098; neighbours 1 P at 1.54 Å, 3 Ca at 2.41–2.59 Å
O ×2 at 0.1905 0.4783 0.5580; neighbours 1 P at 1.54 Å, 3 Ca at 2.37–2.66 Å
O ×2 at 0.7516 0.4107 0.5815; neighbours 1 P at 1.54 Å, 3 Ca at 2.36–2.68 Å
O ×2 at 0.7443 0.4093 0.7580; neighbours 1 P at 1.52 Å, 3 Ca at 2.34–2.83 Å
O ×2 at 0.1991 0.3510 0.7303; neighbours 1 P at 1.54 Å, 3 Ca at 2.31–2.66 Å
O ×2 at 0.9255 0.2739 0.8695; neighbours 1 P at 1.55 Å, 2 Ca at 2.40–2.67 Å, 1 Eu at 2.43 Å
O ×2 at 0.5616 0.2665 0.8637; neighbours 1 P at 1.54 Å, 2 Ca at 2.41–2.65 Å, 1 Eu at 2.55 Å
O ×2 at 0.0946 0.1800 0.6181; neighbours 1 P at 1.54 Å, 3 Ca at 2.38–2.92 Å
O ×2 at 0.4446 0.2422 0.6421; neighbours 1 P at 1.53 Å, 3 Ca at 2.31–2.75 Å
O ×2 at 0.4317 0.1828 0.0495; neighbours 1 P at 1.54 Å, 1 Eu at 2.43 Å, 2 Ca at 2.52–2.68 Å
O ×2 at 0.0623 0.1777 0.0449; neighbours 1 P at 1.54 Å, 1 Eu at 2.41 Å, 2 Ca at 2.60–2.65 Å
O ×2 at 0.7480 0.1822 0.1653; neighbours 1 P at 1.54 Å, 2 Ca at 2.42 Å, 1 Eu at 2.85 Å
O ×2 at 0.2069 0.1679 0.2102; neighbours 1 P at 1.55 Å, 3 Ca at 2.34–2.59 Å
O ×2 at 0.7630 0.1409 0.7599; neighbours 1 P at 1.54 Å, 3 Ca at 2.34–2.49 Å
O ×2 at 0.2514 0.0892 0.7442; neighbours 1 P at 1.54 Å, 3 Ca at 2.36–2.72 Å
O ×2 at 0.1013 0.0849 0.3515; neighbours 1 P at 1.54 Å, 3 Ca at 2.39–3.03 Å
O ×2 at 0.4551 0.0937 0.3094; neighbours 1 P at 1.53 Å, 3 Ca at 2.29–2.84 Å
O ×2 at 0.2577 0.0847 0.9247; neighbours 1 P at 1.52 Å, 3 Ca at 2.33–2.97 Å
O ×2 at 0.7476 0.0408 0.9386; neighbours 1 P at 1.55 Å, 1 Eu at 2.37 Å, 2 Ca at 2.45–2.48 Å
Volume 1056.0 Å³ per formula unit, formation energy -3.212 eV/atom